Crystal structures (calculated, from a machine-learned potential, ±0.03 eV per atom)

PbS
Space group Fm-3m (No. 225), 8 atoms in the conventional cell
Cell: a = 5.897 Å
Pb ×4 at 0.5000 0.0000 0.0000; neighbours 6 S at 2.95 Å
S ×4 at 0.5000 0.0000 0.5000; neighbours 6 Pb at 2.95 Å
Volume 51.3 Å³ per formula unit, formation energy -0.99 eV per formula unit
Same arrangement of atoms: SmSe, RbS, ScN, PaO

PbS
Space group Cmce (No. 64), 16 atoms in the conventional cell
Cell: a = 5.890 Å, b = 5.891 Å, c = 27.546 Å
Pb ×8 at 0.5000 0.6648 0.1981; neighbours 5 S at 2.63–2.98 Å
S ×8 at 0.5000 0.3399 0.7065; neighbours 5 Pb at 2.63–2.98 Å
Volume 119.5 Å³ per formula unit, formation energy -0.72 eV per formula unit

Pb3SbS4
Space group P1 (No. 1), 8 atoms in the conventional cell
Cell: a = 4.044 Å, b = 4.356 Å, c = 11.544 Å, α = 96.71 °, β = 96.83 °, γ = 90.19 °
Sb ×1 at 0.2924 0.4560 0.8753; neighbours 3 S at 2.52–2.61 Å
Pb ×1 at 0.2034 0.5754 0.3719; neighbours 6 S at 2.68–3.46 Å
Pb ×1 at 0.7960 0.9234 0.6187; neighbours 6 S at 2.80–3.21 Å
Pb ×1 at 0.6388 0.0181 0.1177; neighbours 6 S at 2.76–3.30 Å
S ×1 at 0.1129 0.5541 0.1373; neighbours 5 Pb at 2.68–3.17 Å
S ×1 at 0.9419 0.9568 0.8631; neighbours 2 Sb at 2.57–2.61 Å, 2 Pb at 2.80–3.30 Å
S ×1 at 0.6955 0.1309 0.3594; neighbours 6 Pb at 2.76–3.21 Å
S ×1 at 0.3191 0.3852 0.6566; neighbours 1 Sb at 2.52 Å, 5 Pb at 2.82–3.46 Å
Volume 200.5 Å³ per formula unit, formation energy -2.86 eV per formula unit